# Crystal structures (calculated, from a machine-learned potential, ±0.05 eV/atom)

### Li7Co3Mn2O12
Space group P1 (No. 1), 24 atoms in the conventional cell
Cell: a = 4.949 Å, b = 5.628 Å, c = 7.441 Å, α = 100.93 °, β = 96.15 °, γ = 106.56 °
Li ×1 at 0.4985 0.0822 0.8109; neighbours 6 O at 1.96–2.18 Å
Li ×1 at 0.4912 0.5717 0.8151; neighbours 6 O at 1.96–2.21 Å
Li ×1 at 0.4989 0.2429 0.5071; neighbours 6 O at 2.04–2.16 Å
Li ×1 at 0.5022 0.7578 0.5051; neighbours 6 O at 1.97–2.14 Å
Li ×1 at 0.4964 0.4210 0.1786; neighbours 6 O at 2.03–2.15 Å
Li ×1 at 0.5022 0.9184 0.1799; neighbours 6 O at 1.92–2.14 Å
Li ×1 at 0.0005 0.1644 0.6563; neighbours 6 O at 1.95–2.11 Å
Mn ×1 at 0.9967 0.0002 0.9956; neighbours 6 O at 1.83–1.95 Å, 1 Mn at 2.79 Å
Mn ×1 at 0.9969 0.4959 0.9958; neighbours 6 O at 1.84–1.93 Å, 1 Mn at 2.79 Å
Co ×1 at 0.0039 0.6674 0.6659; neighbours 6 O at 1.89–1.95 Å
Co ×1 at 0.0013 0.3335 0.3373; neighbours 6 O at 1.87–1.98 Å
Co ×1 at 0.0018 0.8367 0.3379; neighbours 6 O at 1.88–1.95 Å
O ×1 at 0.2219 0.7851 0.9178; neighbours 2 Mn at 1.92 Å, 1 Co at 1.95 Å, 3 Li at 2.14–2.18 Å
O ×1 at 0.2276 0.2895 0.9311; neighbours 2 Mn at 1.88 Å, 4 Li at 2.03–2.17 Å
O ×1 at 0.2284 0.9386 0.5761; neighbours 2 Co at 1.88 Å, 4 Li at 1.96–2.04 Å
O ×1 at 0.2274 0.4642 0.5738; neighbours 2 Co at 1.87–1.89 Å, 4 Li at 1.98–2.11 Å
O ×1 at 0.2199 0.1161 0.2463; neighbours 2 Co at 1.92 Å, 1 Mn at 1.95 Å, 3 Li at 2.05–2.13 Å
O ×1 at 0.2197 0.6169 0.2427; neighbours 1 Mn at 1.93 Å, 2 Co at 1.95 Å, 3 Li at 2.03–2.14 Å
O ×1 at 0.7724 0.3935 0.7636; neighbours 1 Mn at 1.84 Å, 1 Co at 1.95 Å, 4 Li at 1.96–2.09 Å
O ×1 at 0.7740 0.8747 0.7655; neighbours 1 Mn at 1.83 Å, 1 Co at 1.95 Å, 4 Li at 2.00–2.11 Å
O ×1 at 0.7865 0.5519 0.4221; neighbours 3 Co at 1.90 Å, 3 Li at 2.05–2.16 Å
O ×1 at 0.7736 0.0460 0.4071; neighbours 2 Co at 1.89 Å, 4 Li at 1.92–2.10 Å
O ×1 at 0.7809 0.7163 0.0868; neighbours 2 Mn at 1.93 Å, 1 Co at 1.95 Å, 3 Li at 2.12–2.21 Å
O ×1 at 0.7771 0.2150 0.0818; neighbours 2 Mn at 1.91 Å, 1 Co at 1.98 Å, 3 Li at 2.13–2.18 Å
Volume 192.2 Å³ per formula unit, formation energy −1.947 eV/atom

---

### H42B20N4O3
Space group P2_1/c (No. 14), 276 atoms in the conventional cell
Cell: a = 11.606 Å, b = 8.491 Å, c = 24.149 Å, β = 109.07 °
B: neighbours 1 H at 1.19–1.20 Å, 4 to 5 B at 1.69–1.84 Å
H: neighbours 0 to 1 N at 1.02–1.04 Å, 0 to 1 O at 0.97–0.98 Å, 0 to 1 B at 1.19–1.20 Å
N: neighbours 4 H at 1.02–1.04 Å
O: neighbours 2 H at 0.97–0.98 Å
Volume 562.3 Å³ per formula unit, formation energy −0.308 eV/atom

---

### Cs9AlO4
Space group I4/mcm (No. 140), 56 atoms in the conventional cell
Cell: a = 15.326 Å, c = 12.327 Å
Cs ×8 at 0.5812 0.0812 0.5000; neighbours 4 O at 3.05 Å, 8 Cs at 3.52–5.56 Å, 2 Al at 3.55 Å
Cs ×4 at 0.5000 0.5000 0.5000; neighbours 12 Cs at 5.21–5.74 Å
Cs ×16 at 0.5000 0.7740 0.7500; neighbours 2 O at 2.85 Å, 1 Al at 3.46 Å, 8 Cs at 4.00–5.21 Å
Cs ×8 at 0.6622 0.1622 0.0000; neighbours 2 O at 2.89 Å, 9 Cs at 3.93–5.74 Å
Al ×4 at 0.5000 0.0000 0.2500; neighbours 4 O at 1.80 Å, 8 Cs at 3.46–3.55 Å
O ×16 at 0.5669 0.0669 0.1637; neighbours 1 Al at 1.80 Å, 5 Cs at 2.85–3.05 Å
Volume 723.8 Å³ per formula unit, formation energy −1.387 eV/atom